# Crystal structure (calculated, machine-learned potential, ±3 kJ/mol per atom)

### Fe31Si5O48
Space group P1 (No. 1), 84 atoms in the conventional cell
Cell: a = 10.188 Å, b = 10.191 Å, c = 10.287 Å, α = 60.47 °, β = 80.55 °, γ = 70.21 °
Fe: neighbours 4 to 6 O at 1.85–2.26 Å
Si: neighbours 4 O at 1.61–1.69 Å
O: neighbours 1 to 5 Fe at 1.85–2.26 Å, 0 to 2 Si at 1.61–1.69 Å
Volume 874.4 Å³ per formula unit, formation energy -15209 kJ/mol